# Li2O with oxides of group 4 (calculated, from a machine-learned potential, ±14 kJ/mol)

{"element": "Ti", "reaction": "2 TiO2 + Li2O ⟶ Li2Ti2O5", "reaction energy per formula unit formed (kJ/mol)": "-28", "change in volume (%)": "46.0"}
{"element": "Zr", "reaction": "2 ZrO2 + Li2O ⟶ Li2Zr2O5", "reaction energy per formula unit formed (kJ/mol)": "31", "change in volume (%)": "5.1"}
{"element": "Hf", "reaction": "2 HfO2 + Li2O ⟶ Li2Hf2O5", "reaction energy per formula unit formed (kJ/mol)": "22", "change in volume (%)": "8.3"}

---

# Li2O with oxides of group 14 (±0.15 eV)

{"element": "C", "reaction": "CO2 + 2 Li2O -> Li4CO4", "energy per formula unit of product (eV)": "-1.38", "change in volume (%)": "-1.1"}
{"element": "Si", "reaction": "SiO2 + 2 Li2O -> Li4SiO4", "energy per formula unit of product (eV)": "-2.02", "change in volume (%)": "-4.1"}
{"element": "Ge", "reaction": "GeO2 + 2 Li2O -> Li4GeO4", "energy per formula unit of product (eV)": "-1.99", "change in volume (%)": "13.1"}
{"element": "Pb", "reaction": "PbO2 + 2 Li2O -> Li4PbO4", "energy per formula unit of product (eV)": "-0.92", "change in volume (%)": "10.8"}